# Relaxed crystal structure (calculated, ±0.03 eV per atom)

### K2LiCuF6
Space group Fm-3m (No. 225), 40 atoms in the conventional cell
Cell: a = 7.847 Å
K ×8 at 0.2500 0.7500 0.2500; neighbours 12 F at 2.78 Å
Li ×4 at 0.0000 0.0000 0.0000; neighbours 6 F at 2.04 Å
Cu ×4 at 0.0000 0.5000 0.0000; neighbours 6 F at 1.88 Å
F ×24 at 0.7394 0.5000 0.5000; neighbours 1 Cu at 1.88 Å, 1 Li at 2.04 Å, 4 K at 2.78 Å
Volume 120.8 Å³ per formula unit, formation energy -25.40 eV per formula unit
Same arrangement of atoms: Sr2SmNbO6, Sr2TbGeO6, Cs2LiSbF6, K2InGaI6